Relaxed crystal structures (computed, from a machine-learned potential, ±5 kJ/mol per atom)

### DyMoB3
Space group P2_1/m (No. 11), 10 atoms in the conventional cell
Cell: a = 5.411 Å, b = 3.141 Å, c = 6.814 Å, β = 101.83 °
Dy ×2 at 0.1754 0.7500 0.7082; neighbours 10 B at 2.62–3.20 Å, 4 Dy at 3.14–3.45 Å, 6 Mo at 3.14–3.54 Å
B ×2 at 0.5822 0.7500 0.5249; neighbours 2 B at 1.80 Å, 3 Mo at 2.28–2.32 Å, 4 Dy at 2.75–3.20 Å
B ×2 at 0.5876 0.7500 0.0050; neighbours 3 B at 1.78–1.83 Å, 3 Mo at 2.31–2.34 Å, 3 Dy at 2.63–2.69 Å
B ×2 at 0.9165 0.7500 0.0074; neighbours 3 B at 1.78–1.82 Å, 3 Mo at 2.32–2.37 Å, 3 Dy at 2.62–2.70 Å
Mo ×2 at 0.3104 0.7500 0.2207; neighbours 9 B at 2.28–2.37 Å, 2 Mo at 3.14 Å, 6 Dy at 3.14–3.54 Å
Volume 56.7 Å³ per formula unit, formation energy -312 kJ/mol

### ErClO
Space group Pmmn (No. 59), 6 atoms in the conventional cell, origin choice 2
Cell: a = 3.727 Å, b = 4.138 Å, c = 8.314 Å
Er ×2 at 0.2500 0.7500 0.1258; neighbours 4 O at 2.21–2.28 Å, 2 Cl at 2.64 Å
Cl ×2 at 0.7500 0.7500 0.3506; neighbours 2 Er at 2.64 Å
O ×2 at 0.7500 0.7500 0.9681; neighbours 4 Er at 2.21–2.28 Å
Volume 64.1 Å³ per formula unit, formation energy -983 kJ/mol

### BaCuY2O5
Space group Pnma (No. 62), 36 atoms in the conventional cell
Cell: a = 12.133 Å, b = 5.641 Å, c = 7.100 Å
Ba ×4 at 0.5952 0.7500 0.0701; neighbours 11 O at 2.60–3.23 Å
Y ×4 at 0.7883 0.2500 0.1165; neighbours 7 O at 2.30–2.35 Å
Y ×4 at 0.5740 0.2500 0.3964; neighbours 7 O at 2.27–2.37 Å
Cu ×4 at 0.8403 0.7500 0.2870; neighbours 5 O at 1.97–2.21 Å
O ×8 at 0.9328 0.5070 0.1657; neighbours 1 Cu at 1.97 Å, 3 Y at 2.29–2.35 Å, 2 Ba at 3.05–3.23 Å
O ×8 at 0.7275 0.5043 0.3563; neighbours 1 Cu at 2.01 Å, 3 Y at 2.32–2.37 Å, 2 Ba at 2.94–3.00 Å
O ×4 at 0.6003 0.2500 0.0805; neighbours 1 Cu at 2.21 Å, 2 Y at 2.27–2.30 Å, 3 Ba at 2.60–2.82 Å
Volume 121.5 Å³ per formula unit, formation energy -2689 kJ/mol

### Ni7In2B
Space group Amm2 (No. 38), 20 atoms in the conventional cell
Cell: a = 3.910 Å, b = 3.809 Å, c = 17.104 Å
In ×2 at 0.5000 0.0000 0.0126; neighbours 12 Ni at 2.65–2.74 Å
In ×2 at 0.5000 0.5000 0.3019; neighbours 11 Ni at 2.43–3.06 Å
Ni ×2 at 0.0000 0.0000 0.4972; neighbours 1 B at 1.89 Å, 8 Ni at 2.49–2.91 Å, 4 In at 2.74 Å
Ni ×2 at 0.0000 0.5000 0.2171; neighbours 1 B at 1.88 Å, 2 In at 2.43 Å, 6 Ni at 2.46–2.53 Å
Ni ×2 at 0.5000 0.5000 0.1228; neighbours 2 B at 1.97 Å, 8 Ni at 2.53–2.91 Å, 3 In at 2.68–3.06 Å
Ni ×2 at 0.5000 0.0000 0.4053; neighbours 8 Ni at 2.51–2.73 Å, 4 In at 2.60–2.65 Å
Ni ×2 at 0.0000 0.0000 0.1218; neighbours 2 B at 1.92 Å, 8 Ni at 2.51–2.86 Å, 2 In at 2.70 Å
Ni ×2 at 0.0000 0.5000 0.4038; neighbours 8 Ni at 2.49–2.73 Å, 4 In at 2.62–2.70 Å
Ni ×2 at 0.0000 0.0000 0.3084; neighbours 6 Ni at 2.46–2.56 Å, 4 In at 2.73 Å
B ×2 at 0.0000 0.5000 0.1074; neighbours 6 Ni at 1.88–1.97 Å
Volume 127.4 Å³ per formula unit, formation energy -29 kJ/mol

### Na3SnTaSi3O12
Space group Cc (No. 9), 80 atoms in the conventional cell
Cell: a = 15.263 Å, b = 8.886 Å, c = 9.066 Å, β = 123.22 °
Na ×4 at 0.3039 0.6626 0.9542; neighbours 5 O at 2.31–2.52 Å
Na ×4 at 0.0125 0.6174 0.7840; neighbours 8 O at 2.39–2.85 Å
Na ×4 at 0.6681 0.4320 0.1860; neighbours 6 O at 2.30–2.61 Å
Ta ×4 at 0.8927 0.7533 0.9448; neighbours 6 O at 1.93–2.02 Å
Si ×4 at 0.9976 0.9606 0.7570; neighbours 4 O at 1.59–1.64 Å
Si ×4 at 0.8569 0.3879 0.7673; neighbours 4 O at 1.60–1.64 Å
Si ×4 at 0.1353 0.3892 0.7492; neighbours 4 O at 1.60–1.63 Å
Sn ×4 at 0.0951 0.7455 0.5619; neighbours 6 O at 1.98–2.05 Å
O ×4 at 0.1459 0.5666 0.7280; neighbours 1 Si at 1.61 Å, 1 Sn at 2.03 Å, 2 Na at 2.31–2.39 Å
O ×4 at 0.8574 0.5706 0.7930; neighbours 1 Si at 1.64 Å, 1 Ta at 2.00 Å, 2 Na at 2.45–2.49 Å
O ×4 at 0.4263 0.5600 0.5768; neighbours 1 Si at 1.64 Å, 1 Ta at 1.94 Å, 1 Na at 2.52 Å
O ×4 at 0.5649 0.5629 0.9275; neighbours 1 Si at 1.59 Å, 1 Sn at 2.00 Å, 1 Na at 2.30 Å
O ×4 at 0.7453 0.3221 0.7117; neighbours 1 Si at 1.60 Å, 1 Sn at 2.04 Å, 2 Na at 2.34–2.43 Å
O ×4 at 0.2439 0.3015 0.8086; neighbours 1 Si at 1.63 Å, 1 Ta at 1.95 Å, 1 Na at 2.34 Å
O ×4 at 0.8827 0.3604 0.6167; neighbours 1 Si at 1.63 Å, 1 Ta at 1.93 Å, 1 Na at 2.85 Å
O ×4 at 0.1086 0.3820 0.8968; neighbours 1 Si at 1.60 Å, 1 Sn at 1.98 Å, 1 Na at 2.43 Å
O ×4 at 0.9429 0.3117 0.9541; neighbours 1 Si at 1.62 Å, 1 Sn at 2.03 Å, 2 Na at 2.50–2.64 Å
O ×4 at 0.0452 0.3033 0.5694; neighbours 1 Si at 1.63 Å, 1 Ta at 2.02 Å, 2 Na at 2.45–2.61 Å
O ×4 at 0.0800 0.8569 0.7445; neighbours 1 Si at 1.61 Å, 1 Sn at 2.05 Å, 2 Na at 2.47–2.53 Å
O ×4 at 0.9148 0.8522 0.7684; neighbours 1 Si at 1.64 Å, 1 Ta at 2.01 Å, 2 Na at 2.39–2.52 Å
Volume 257.1 Å³ per formula unit, formation energy -5362 kJ/mol

### LuTiClO3
Space group C2/m (No. 12), 24 atoms in the conventional cell
Cell: a = 9.735 Å, b = 3.830 Å, c = 9.552 Å, β = 106.60 °
Lu ×4 at 0.7243 0.0000 0.2020; neighbours 4 O at 2.13–2.42 Å, 4 Cl at 2.73–3.16 Å
Ti ×4 at 0.6180 0.5000 0.4273; neighbours 6 O at 1.83–2.12 Å
Cl ×4 at 0.8863 0.5000 0.0945; neighbours 4 Lu at 2.73–3.16 Å
O ×4 at 0.6499 0.5000 0.2445; neighbours 1 Ti at 1.86 Å, 2 Lu at 2.13 Å
O ×4 at 0.8307 0.5000 0.5669; neighbours 3 Ti at 1.98–2.12 Å, 1 Lu at 2.42 Å
O ×4 at 0.5783 0.5000 0.6269; neighbours 2 Ti at 1.83–2.05 Å, 1 Lu at 2.14 Å
Volume 85.3 Å³ per formula unit, formation energy -1959 kJ/mol

### SrCaZrVO6
Space group F-43m (No. 216), 40 atoms in the conventional cell
Cell: a = 7.910 Å
Sr ×4 at 0.0000 0.5000 0.0000; neighbours 12 O at 2.80 Å
Ca ×4 at 0.5000 0.5000 0.0000; neighbours 12 O at 2.80 Å
Zr ×4 at 0.2500 0.2500 0.2500; neighbours 6 O at 2.05 Å
V ×4 at 0.7500 0.2500 0.2500; neighbours 6 O at 1.91 Å
O ×24 at 0.5091 0.7500 0.7500; neighbours 1 V at 1.91 Å, 1 Zr at 2.05 Å, 2 Sr at 2.80 Å, 2 Ca at 2.80 Å
Volume 123.8 Å³ per formula unit, formation energy -3120 kJ/mol

### Ce2FeVO6
Space group P2_1/c (No. 14), 20 atoms in the conventional cell
Cell: a = 5.465 Å, b = 5.583 Å, c = 9.481 Å, β = 125.14 °
Ce ×4 at 0.7399 0.4506 0.7501; neighbours 10 O at 2.36–3.23 Å
V ×2 at 0.5000 0.0000 0.5000; neighbours 6 O at 1.99–2.00 Å
Fe ×2 at 0.0000 0.0000 0.0000; neighbours 6 O at 2.00–2.02 Å
O ×4 at 0.8330 0.0210 0.7490; neighbours 1 V at 1.99 Å, 1 Fe at 2.00 Å, 4 Ce at 2.36–3.23 Å
O ×4 at 0.6589 0.2080 0.9555; neighbours 1 V at 2.00 Å, 1 Fe at 2.02 Å, 3 Ce at 2.39–2.71 Å
O ×4 at 0.7504 0.7947 0.4561; neighbours 1 V at 2.00 Å, 1 Fe at 2.02 Å, 3 Ce at 2.39–2.71 Å
Volume 118.3 Å³ per formula unit, formation energy -2950 kJ/mol